## Relaxed crystal structures (calculated, ±0.05 eV/atom)

### CdPdC6N6
Space group Fm-3m (No. 225), 56 atoms in the conventional cell
Cell: a = 10.936 Å
Cd ×4 at 0.0000 0.5000 0.5000
Pd ×4 at 0.5000 0.0000 0.0000
C ×24 at 0.5000 0.5000 0.3176
N ×24 at 0.7881 0.0000 0.0000
Volume 327.0 Å³ per formula unit, formation energy 0.476 eV/atom
Same arrangement of atoms: CdPtC6N6, NiPtC6N6, MnPtC6N6

---

### LiNO2
Space group Imm2 (No. 44), 8 atoms in the conventional cell
Cell: a = 3.142 Å, b = 5.057 Å, c = 5.006 Å
Li ×2 at 0.5000 0.5000 0.9131
N ×2 at 0.5000 0.5000 0.3684
O ×4 at 0.0000 0.2073 0.0058
Volume 39.8 Å³ per formula unit, formation energy -0.967 eV/atom

## Relaxed crystal structures (±0.7 kcal/mol per atom)

### Rb3SiF7
Space group P4/mbm (No. 127), 22 atoms in the conventional cell
Cell: a = 7.832 Å, c = 5.756 Å
Rb ×4 at 0.1926 0.6926 0.5000
Rb ×2 at 0.5000 0.5000 0.0000
Si ×2 at 0.0000 0.5000 0.0000
F ×8 at 0.3930 0.8930 0.7915
F ×2 at 0.0000 0.0000 0.5000
F ×4 at 0.8481 0.3481 0.0000
Volume 176.6 Å³ per formula unit, formation energy -851 kcal/mol
Same arrangement of atoms: Rb3CrF7, K3SiF7, Cs3SiF7, Cs3CrF7

### FeAs2S4O8F12
Space group P2_1/c (No. 14), 108 atoms in the conventional cell
Cell: a = 8.511 Å, b = 13.448 Å, c = 14.605 Å, β = 100.05 °
Fe ×4 at 0.7760 0.8147 0.2585
As ×4 at 0.9672 0.6448 0.1081
As ×4 at 0.5909 0.6122 0.3702
S ×4 at 0.6212 0.9831 0.3961
S ×4 at 0.1695 0.8297 0.3447
S ×4 at 0.4081 0.8020 0.1083
S ×4 at 0.9021 0.9767 0.0974
O ×4 at 0.7159 0.9343 0.3361
O ×4 at 0.4788 0.9340 0.4093
O ×4 at 0.0023 0.8095 0.3451
O ×4 at 0.2097 0.8601 0.2582
O ×4 at 0.5451 0.8143 0.1814
O ×4 at 0.3981 0.7114 0.0573
O ×4 at 0.8488 0.9221 0.1714
O ×4 at 0.8682 0.0805 0.0923
F ×4 at 0.7957 0.6374 0.0273
F ×4 at 0.8479 0.6998 0.1855
F ×4 at 0.1297 0.6557 0.1951
F ×4 at 0.9246 0.5317 0.1521
F ×4 at 0.0786 0.5921 0.0347
F ×4 at 0.0016 0.7621 0.0707
F ×4 at 0.6304 0.6369 0.4876
F ×4 at 0.7531 0.5339 0.3842
F ×4 at 0.4373 0.6959 0.3563
F ×4 at 0.4676 0.5163 0.3864
F ×4 at 0.5602 0.5926 0.2522
F ×4 at 0.7213 0.7115 0.3545
Volume 411.5 Å³ per formula unit, formation energy -1133 kcal/mol